Relaxed crystal structures (computed, ±5 kJ/mol per atom)

Cs2AlInCl6
Space group Fm-3m (No. 225), 40 atoms in the conventional cell
Cell: a = 10.604 Å
Cs ×8 at 0.2500 0.7500 0.2500; neighbours 12 Cl at 3.76 Å
Al ×4 at 0.0000 0.0000 0.0000; neighbours 6 Cl at 2.32 Å
In ×4 at 0.5000 0.0000 0.0000; neighbours 6 Cl at 2.98 Å
Cl ×24 at 0.2187 0.0000 0.0000; neighbours 1 Al at 2.32 Å, 1 In at 2.98 Å, 4 Cs at 3.76 Å
Volume 298.1 Å³ per formula unit, formation energy -1836 kJ/mol

---

Cs2KAlCl6
Space group Fm-3m (No. 225), 40 atoms in the conventional cell
Cell: a = 10.501 Å
Cs ×8 at 0.7500 0.2500 0.2500; neighbours 12 Cl at 3.73 Å
K ×4 at 0.0000 0.0000 0.5000; neighbours 6 Cl at 2.93 Å
Al ×4 at 0.5000 0.0000 0.5000; neighbours 6 Cl at 2.32 Å
Cl ×24 at 0.7207 0.0000 0.5000; neighbours 1 Al at 2.32 Å, 1 K at 2.93 Å, 4 Cs at 3.73 Å
Volume 289.5 Å³ per formula unit, formation energy -2114 kJ/mol

---

Cs2NaAlCl6
Space group Fm-3m (No. 225), 40 atoms in the conventional cell
Cell: a = 10.159 Å
Cs ×8 at 0.7500 0.2500 0.2500; neighbours 12 Cl at 3.60 Å
Na ×4 at 0.0000 0.0000 0.5000; neighbours 6 Cl at 2.75 Å
Al ×4 at 0.5000 0.5000 0.0000; neighbours 6 Cl at 2.33 Å
Cl ×24 at 0.7290 0.0000 0.5000; neighbours 1 Al at 2.33 Å, 1 Na at 2.75 Å, 4 Cs at 3.60 Å
Volume 262.1 Å³ per formula unit, formation energy -2097 kJ/mol

---

CsRb2AlCl6
Space group Fm-3m (No. 225), 40 atoms in the conventional cell
Cell: a = 10.910 Å
Cs ×4 at 0.0000 0.0000 0.0000; neighbours 6 Cl at 3.15 Å
Rb ×8 at 0.7500 0.2500 0.7500; neighbours 12 Cl at 3.88 Å
Al ×4 at 0.0000 0.5000 0.0000; neighbours 6 Cl at 2.31 Å
Cl ×24 at 0.7116 0.0000 0.0000; neighbours 1 Al at 2.31 Å, 1 Cs at 3.15 Å, 4 Rb at 3.88 Å
Volume 324.7 Å³ per formula unit, formation energy -2003 kJ/mol

---

CuAl2Cl8
Space group P2_1/c (No. 14), 22 atoms in the conventional cell
Cell: a = 6.404 Å, b = 7.294 Å, c = 12.048 Å, β = 93.29 °
Al ×4 at 0.6898 0.7333 0.1842; neighbours 4 Cl at 2.08–2.20 Å
Cu ×2 at 0.5000 0.5000 0.5000; neighbours 6 Cl at 2.30–2.85 Å
Cl ×4 at 0.3773 0.7418 0.6000; neighbours 1 Al at 2.20 Å, 1 Cu at 2.30 Å
Cl ×4 at 0.8063 0.9863 0.1102; neighbours 1 Al at 2.20 Å, 1 Cu at 2.31 Å
Cl ×4 at 0.3335 0.2669 0.1430; neighbours 1 Al at 2.11 Å, 1 Cu at 2.85 Å
Cl ×4 at 0.8547 0.5043 0.1360; neighbours 1 Al at 2.08 Å
Volume 280.9 Å³ per formula unit, formation energy -1622 kJ/mol

---

Cu6AlH12SClO19
Space group P31c (No. 159), 80 atoms in the conventional cell
Cell: a = 8.093 Å, c = 13.512 Å
Al ×2 at 0.6667 0.3333 0.5225; neighbours 6 O at 1.85–1.94 Å
Cu ×6 at 0.9617 0.7570 0.5120; neighbours 6 O at 1.92–2.36 Å
Cu ×6 at 0.5287 0.6330 0.4890; neighbours 4 O at 1.83–1.88 Å, 1 Cl at 2.70 Å
H ×6 at 0.7734 0.5837 0.6590; neighbours 1 O at 0.97 Å
H ×6 at 0.7787 0.8249 0.3701; neighbours 1 O at 1.01 Å
H ×6 at 0.5779 0.1174 0.3659; neighbours 1 O at 0.97 Å
H ×6 at 0.5019 0.8155 0.6745; neighbours 1 O at 0.99 Å
S ×2 at 0.0000 0.0000 0.7232; neighbours 4 O at 1.47–1.50 Å
Cl ×2 at 0.3333 0.6667 0.3358; neighbours 3 Cu at 2.70 Å
O ×6 at 0.5332 0.8365 0.5508; neighbours 3 Cu at 1.83–1.99 Å
O ×6 at 0.7568 0.5628 0.5882; neighbours 1 H at 0.97 Å, 1 Al at 1.85 Å, 1 Cu at 1.92 Å
O ×6 at 0.5753 0.1111 0.4380; neighbours 1 H at 0.97 Å, 2 Cu at 1.85–2.36 Å, 1 Al at 1.94 Å
O ×6 at 0.9282 0.1251 0.7568; neighbours 1 S at 1.47 Å
O ×2 at 0.0000 0.0000 0.6120; neighbours 1 S at 1.50 Å, 3 Cu at 2.28 Å
O ×6 at 0.7734 0.8123 0.4445; neighbours 1 H at 1.01 Å, 3 Cu at 1.88–2.01 Å
O ×6 at 0.8027 0.4899 0.2477; neighbours 1 H at 0.99 Å
Volume 383.2 Å³ per formula unit, formation energy -3838 kJ/mol

---

Cu6AlH18SClO19
Space group P31c (No. 159), 92 atoms in the conventional cell
Cell: a = 8.232 Å, c = 14.136 Å
Al ×2 at 0.3333 0.6667 0.5015; neighbours 6 O at 1.89 Å
Cu ×6 at 0.7567 0.9589 0.4985; neighbours 6 O at 1.97–2.39 Å
Cu ×6 at 0.4631 0.0896 0.4865; neighbours 5 O at 1.93–2.38 Å
H ×6 at 0.1139 0.7586 0.2454; neighbours 1 O at 0.98 Å
H ×6 at 0.9528 0.5513 0.2484; neighbours 1 O at 0.97 Å
H ×6 at 0.2071 0.0304 0.3673; neighbours 1 O at 0.98 Å
H ×6 at 0.4652 0.8754 0.3585; neighbours 1 O at 0.97 Å
H ×6 at 0.8508 0.5333 0.6149; neighbours 1 O at 0.98 Å
H ×6 at 0.5726 0.7505 0.6375; neighbours 1 O at 0.96 Å
S ×2 at 0.0000 0.0000 0.7098; neighbours 4 O at 1.48 Å
Cl ×2 at 0.6667 0.3333 0.3171
O ×6 at 0.0860 0.6296 0.2354; neighbours 2 H at 0.97 Å
O ×6 at 0.2185 0.0372 0.4364; neighbours 1 H at 0.98 Å, 3 Cu at 1.97 Å
O ×6 at 0.4734 0.8838 0.4270; neighbours 1 H at 0.97 Å, 1 Al at 1.89 Å, 2 Cu at 1.93–2.32 Å
O ×6 at 0.8467 0.5490 0.5465; neighbours 1 H at 0.98 Å, 3 Cu at 1.96–1.98 Å
O ×6 at 0.9985 0.1688 0.7442; neighbours 1 S at 1.48 Å
O ×6 at 0.5589 0.7468 0.5699; neighbours 1 H at 0.96 Å, 1 Al at 1.90 Å, 2 Cu at 1.97–2.38 Å
O ×2 at 0.0000 0.0000 0.6052; neighbours 1 S at 1.48 Å, 3 Cu at 2.39 Å
Volume 414.8 Å³ per formula unit, formation energy -5458 kJ/mol

---

Cu4Pb6AlSbS2Cl4O26
Space group P1 (No. 1), 44 atoms in the conventional cell
Cell: a = 6.902 Å, b = 10.003 Å, c = 10.449 Å, α = 114.48 °, β = 94.12 °, γ = 108.59 °
Al ×1 at 0.0442 0.9541 0.4831; neighbours 6 O at 1.82–2.03 Å
Cu ×1 at 0.4752 0.5101 0.5113; neighbours 4 O at 1.82–1.97 Å, 2 Cl at 2.83–2.90 Å
Cu ×1 at 0.9643 0.5070 0.5149; neighbours 4 O at 1.78–1.97 Å
Cu ×1 at 0.1198 0.2369 0.3945; neighbours 5 O at 1.82–2.23 Å
Cu ×1 at 0.8684 0.7738 0.6230; neighbours 6 O at 1.81–2.00 Å
Sb ×1 at 0.0009 0.0170 0.0115; neighbours 6 O at 1.94–2.07 Å
Pb ×1 at 0.1905 0.3954 0.1732; neighbours 7 O at 2.06–2.72 Å, 1 Cl at 2.39 Å
Pb ×1 at 0.7670 0.6244 0.8285; neighbours 7 O at 2.14–2.59 Å, 1 Cl at 2.52 Å
Pb ×1 at 0.7223 0.9173 0.2220; neighbours 5 O at 2.03–2.62 Å, 1 Cl at 2.38 Å
Pb ×1 at 0.1543 0.8381 0.1896; neighbours 7 O at 2.00–3.04 Å, 2 Cl at 2.85–3.44 Å
Pb ×1 at 0.3198 0.1139 0.8262; neighbours 6 O at 2.02–2.98 Å, 1 Cl at 2.36 Å
Pb ×1 at 0.8551 0.1498 0.6993; neighbours 6 O at 2.26–3.07 Å, 2 Cl at 3.15 Å
S ×1 at 0.2584 0.5449 0.9326; neighbours 4 O at 1.43–1.54 Å
S ×1 at 0.7289 0.4654 0.0618; neighbours 4 O at 1.43–1.53 Å
Cl ×1 at 0.3758 0.6665 0.3513; neighbours 2 Pb at 2.39–3.44 Å, 1 Cu at 2.90 Å
Cl ×1 at 0.6107 0.3401 0.6327; neighbours 2 Pb at 2.52–3.15 Å, 1 Cu at 2.83 Å
Cl ×1 at 0.4943 0.9365 0.7821; neighbours 2 Pb at 2.36–3.16 Å
Cl ×1 at 0.5363 0.0787 0.2145; neighbours 2 Pb at 2.38–2.85 Å
O ×1 at 0.9858 0.9669 0.8102; neighbours 1 Sb at 1.94 Å, 1 Cu at 1.96 Å, 2 Pb at 2.25–2.86 Å
O ×1 at 0.0486 0.0571 0.2190; neighbours 1 Cu at 1.85 Å, 1 Sb at 2.02 Å, 2 Pb at 2.25–2.43 Å
O ×1 at 0.1944 0.4410 0.5497; neighbours 3 Cu at 1.88–1.97 Å
O ×1 at 0.7363 0.5533 0.4596; neighbours 3 Cu at 1.89–2.00 Å
O ×1 at 0.1878 0.1460 0.6673; neighbours 1 Al at 1.96 Å, 2 Pb at 2.02–2.35 Å
O ×1 at 0.8748 0.8012 0.2807; neighbours 1 Al at 2.00 Å, 2 Pb at 2.03–2.21 Å
O ×1 at 0.2879 0.1728 0.0421; neighbours 1 Sb at 2.00 Å, 2 Pb at 2.13–2.42 Å
O ×1 at 0.9185 0.1975 0.0564; neighbours 1 Sb at 1.95 Å, 1 Pb at 2.06 Å
O ×1 at 0.7283 0.8558 0.9919; neighbours 1 Sb at 1.98 Å, 2 Pb at 2.23–2.35 Å
O ×1 at 0.0867 0.8297 0.9885; neighbours 1 Sb at 2.07 Å, 2 Pb at 2.08–2.37 Å
O ×1 at 0.2771 0.9688 0.4029; neighbours 1 Al at 1.86 Å, 1 Pb at 2.00 Å
O ×1 at 0.9289 0.1036 0.4509; neighbours 1 Cu at 1.87 Å, 1 Al at 2.03 Å, 2 Pb at 2.31–2.56 Å
O ×1 at 0.7962 0.8947 0.5445; neighbours 1 Al at 1.88 Å, 1 Cu at 1.88 Å, 1 Pb at 2.26 Å
O ×1 at 0.0929 0.8211 0.5466; neighbours 1 Cu at 1.81 Å, 1 Al at 1.82 Å, 1 Pb at 2.98 Å
O ×1 at 0.3339 0.3388 0.3347; neighbours 2 Cu at 1.82 Å, 1 Pb at 2.25 Å
O ×1 at 0.9564 0.3704 0.3364; neighbours 2 Cu at 1.78–2.23 Å, 1 Pb at 2.46 Å
O ×1 at 0.6174 0.6863 0.6829; neighbours 2 Cu at 1.82–1.95 Å, 1 Pb at 2.17 Å
O ×1 at 0.9910 0.6613 0.6968; neighbours 2 Cu at 1.83–1.95 Å, 1 Pb at 2.19 Å
O ×1 at 0.2556 0.4140 0.9701; neighbours 1 S at 1.51 Å, 2 Pb at 2.27–2.94 Å
O ×1 at 0.7200 0.5886 0.0139; neighbours 1 S at 1.53 Å, 2 Pb at 2.14–3.04 Å
O ×1 at 0.3475 0.6990 0.0768; neighbours 1 S at 1.54 Å, 2 Pb at 2.27–2.62 Å
O ×1 at 0.6529 0.3106 0.9284; neighbours 1 S at 1.48 Å, 2 Pb at 2.31–3.00 Å
O ×1 at 0.3937 0.5541 0.8360; neighbours 1 S at 1.43 Å, 1 Pb at 2.46 Å
O ×1 at 0.0446 0.5144 0.8718; neighbours 1 S at 1.45 Å, 2 Pb at 2.59–3.07 Å
O ×1 at 0.6022 0.4661 0.1641; neighbours 1 S at 1.43 Å, 1 Pb at 2.72 Å
O ×1 at 0.9545 0.5167 0.1254; neighbours 1 S at 1.48 Å, 2 Pb at 2.45–2.82 Å
Volume 604.7 Å³ per formula unit, formation energy -3852 kJ/mol